Crystal structures (calculated, ±0.03 eV/atom)

SmInO3
Space group Pnma (No. 62), 20 atoms in the conventional cell
Cell: a = 5.869 Å, b = 8.060 Å, c = 5.556 Å
Sm ×4 at 0.5643 0.7500 0.9798; neighbours 8 O at 2.28–2.91 Å
In ×4 at 0.5000 0.5000 0.5000; neighbours 6 O at 2.14–2.17 Å
O ×4 at 0.5585 0.2500 0.6308; neighbours 2 In at 2.17 Å, 2 Sm at 2.28–2.37 Å
O ×8 at 0.6929 0.0676 0.1888; neighbours 2 In at 2.14–2.16 Å, 3 Sm at 2.31–2.91 Å
Volume 65.7 Å³ per formula unit, formation energy -2.850 eV/atom

In4Sn3O12
Space group P1 (No. 1), 38 atoms in the conventional cell
Cell: a = 6.170 Å, b = 6.231 Å, c = 12.326 Å, α = 99.65 °, β = 99.25 °, γ = 99.40 °
In ×1 at 0.3943 0.8649 0.8479; neighbours 7 O at 2.08–2.47 Å
In ×1 at 0.3099 0.6040 0.0658; neighbours 7 O at 2.09–2.66 Å
In ×1 at 0.8571 0.6872 0.1974; neighbours 7 O at 2.11–2.61 Å
In ×1 at 0.3146 0.6060 0.5694; neighbours 7 O at 2.08–2.66 Å
In ×1 at 0.6910 0.3938 0.4334; neighbours 7 O at 2.07–2.63 Å
In ×1 at 0.1409 0.3132 0.8023; neighbours 7 O at 2.09–2.63 Å
In ×1 at 0.6040 0.1337 0.1531; neighbours 7 O at 2.09–2.51 Å
In ×1 at 0.6052 0.1336 0.6584; neighbours 7 O at 2.10–2.74 Å
Sn ×1 at 0.3955 0.8645 0.3444; neighbours 7 O at 2.03–2.55 Å
Sn ×1 at 0.0032 0.9995 0.5006; neighbours 6 O at 2.01–2.07 Å
Sn ×1 at 0.0005 0.0017 0.9989; neighbours 6 O at 2.02–2.08 Å
Sn ×1 at 0.8587 0.6770 0.6995; neighbours 7 O at 2.01–2.85 Å
Sn ×1 at 0.1355 0.3230 0.2997; neighbours 7 O at 2.02–2.85 Å
Sn ×1 at 0.6859 0.3977 0.9332; neighbours 7 O at 2.02–2.59 Å
O ×1 at 0.3121 0.9389 0.0391; neighbours 1 Sn at 2.02 Å, 3 In at 2.14–2.47 Å
O ×1 at 0.0661 0.8856 0.3457; neighbours 3 Sn at 2.04–2.85 Å, 1 In at 2.12 Å
O ×1 at 0.3199 0.9434 0.5431; neighbours 2 Sn at 2.04–2.55 Å, 2 In at 2.11–2.18 Å
O ×1 at 0.5716 0.8252 0.2138; neighbours 1 Sn at 2.08 Å, 3 In at 2.11–2.31 Å
O ×1 at 0.0428 0.9057 0.8367; neighbours 2 Sn at 2.06 Å, 2 In at 2.21–2.63 Å
O ×1 at 0.8978 0.6861 0.0257; neighbours 2 Sn at 2.06 Å, 2 In at 2.17–2.66 Å
O ×1 at 0.5901 0.8167 0.7105; neighbours 1 Sn at 2.01 Å, 3 In at 2.17–2.28 Å
O ×1 at 0.1783 0.5743 0.2100; neighbours 2 Sn at 2.07–2.30 Å, 2 In at 2.09–2.20 Å
O ×1 at 0.4127 0.5838 0.4050; neighbours 2 Sn at 2.03–2.22 Å, 2 In at 2.20–2.25 Å
O ×1 at 0.9032 0.6927 0.5362; neighbours 2 Sn at 2.05–2.09 Å, 2 In at 2.16–2.66 Å
O ×1 at 0.1674 0.5852 0.7088; neighbours 1 Sn at 2.07 Å, 3 In at 2.08–2.32 Å
O ×1 at 0.5835 0.4185 0.0866; neighbours 1 Sn at 2.08 Å, 3 In at 2.09–2.26 Å
O ×1 at 0.4319 0.5791 0.9095; neighbours 3 In at 2.08–2.29 Å, 1 Sn at 2.09 Å
O ×1 at 0.8234 0.4113 0.2902; neighbours 3 In at 2.07–2.28 Å, 1 Sn at 2.08 Å
O ×1 at 0.0974 0.3090 0.4626; neighbours 2 Sn at 2.07 Å, 2 In at 2.18–2.63 Å
O ×1 at 0.5913 0.4210 0.5922; neighbours 3 In at 2.10–2.22 Å, 1 Sn at 2.18 Å
O ×1 at 0.8211 0.4328 0.7973; neighbours 2 Sn at 2.02–2.10 Å, 2 In at 2.22–2.36 Å
O ×1 at 0.4018 0.1735 0.2936; neighbours 2 Sn at 2.02–2.12 Å, 2 In at 2.30–2.34 Å
O ×1 at 0.0856 0.3152 0.9707; neighbours 2 Sn at 2.04–2.59 Å, 2 In at 2.12–2.16 Å
O ×1 at 0.9546 0.0900 0.1629; neighbours 2 Sn at 2.06–2.08 Å, 2 In at 2.21–2.61 Å
O ×1 at 0.4306 0.1805 0.7985; neighbours 3 In at 2.09–2.18 Å, 1 Sn at 2.19 Å
O ×1 at 0.6849 0.0461 0.4442; neighbours 2 Sn at 2.04–2.06 Å, 2 In at 2.19–2.74 Å
O ×1 at 0.9453 0.1128 0.6534; neighbours 2 Sn at 2.01–2.85 Å, 2 In at 2.10–2.13 Å
O ×1 at 0.6905 0.0724 0.9597; neighbours 2 Sn at 2.03–2.11 Å, 2 In at 2.17–2.51 Å
Volume 226.1 Å³ per formula unit, formation energy -1.919 eV/atom

In4Sn3O12
Space group P-1 (No. 2), 38 atoms in the conventional cell
Cell: a = 6.128 Å, b = 6.231 Å, c = 12.425 Å, α = 99.43 °, β = 99.59 °, γ = 99.24 °
In ×2 at 0.3954 0.8655 0.0930; neighbours 7 O at 2.09–2.68 Å
In ×2 at 0.3154 0.6065 0.8162; neighbours 7 O at 2.11–2.65 Å
In ×2 at 0.2976 0.6039 0.3143; neighbours 7 O at 2.07–2.45 Å
In ×2 at 0.8623 0.6841 0.4485; neighbours 7 O at 2.08–2.73 Å
Sn ×2 at 0.9943 0.9944 0.2473; neighbours 6 O at 2.02–2.07 Å
Sn ×2 at 0.3985 0.8582 0.5910; neighbours 7 O at 2.02–2.67 Å
Sn ×2 at 0.8588 0.6756 0.9487; neighbours 7 O at 2.01–2.82 Å
O ×2 at 0.3181 0.9438 0.7965; neighbours 2 Sn at 2.02–2.67 Å, 2 In at 2.09–2.15 Å
O ×2 at 0.0461 0.8881 0.0888; neighbours 3 Sn at 2.05–2.82 Å, 1 In at 2.16 Å
O ×2 at 0.3188 0.9543 0.3003; neighbours 2 Sn at 2.06 Å, 2 In at 2.20–2.68 Å
O ×2 at 0.5903 0.8186 0.9603; neighbours 1 Sn at 2.01 Å, 3 In at 2.17–2.30 Å
O ×2 at 0.0696 0.8984 0.5970; neighbours 2 Sn at 2.06–2.08 Å, 2 In at 2.16–2.73 Å
O ×2 at 0.9063 0.7006 0.7897; neighbours 2 Sn at 2.05–2.07 Å, 2 In at 2.17–2.65 Å
O ×2 at 0.5873 0.8369 0.4629; neighbours 2 In at 2.08–2.42 Å, 2 Sn at 2.11 Å
O ×2 at 0.1701 0.5728 0.9563; neighbours 2 Sn at 2.10 Å, 2 In at 2.11–2.35 Å
O ×2 at 0.4052 0.5773 0.1575; neighbours 3 In at 2.09–2.22 Å, 1 Sn at 2.15 Å
O ×2 at 0.9161 0.6824 0.2797; neighbours 1 Sn at 2.05 Å, 3 In at 2.14–2.45 Å
O ×2 at 0.1893 0.5909 0.4626; neighbours 3 In at 2.07–2.20 Å, 1 Sn at 2.17 Å
O ×2 at 0.4258 0.5866 0.6584; neighbours 1 Sn at 2.02 Å, 3 In at 2.17–2.29 Å
Volume 226.4 Å³ per formula unit, formation energy -1.919 eV/atom

In2Sn2O7
Space group Fd-3m (No. 227), 88 atoms in the conventional cell, origin choice 2
Cell: a = 10.156 Å
In ×16 at 0.2500 0.2500 0.5000; neighbours 8 O at 2.20–2.41 Å
Sn ×16 at 0.5000 0.0000 0.5000; neighbours 6 O at 2.02 Å
O ×48 at 0.0918 0.8750 0.8750; neighbours 2 Sn at 2.02 Å, 2 In at 2.41 Å
O ×8 at 0.8750 0.8750 0.3750; neighbours 4 In at 2.20 Å
Volume 130.9 Å³ per formula unit, formation energy -1.858 eV/atom